## Relaxed crystal structures (computed, ±1.2 kcal/mol per atom)

### Sr2GdBiO6
Space group Fm-3m (No. 225), 40 atoms in the conventional cell
Cell: a = 8.506 Å
Sr ×8 at 0.7500 0.2500 0.2500
Gd ×4 at 0.5000 0.5000 0.0000
Bi ×4 at 0.0000 0.5000 0.0000
O ×24 at 0.7410 0.0000 0.0000
Volume 153.9 Å³ per formula unit, formation energy -594 kcal/mol

### GeBi3
Space group Fm-3m (No. 225), 16 atoms in the conventional cell
Cell: a = 7.625 Å
Ge ×4 at 0.0000 0.5000 0.0000
Bi ×8 at 0.7500 0.2500 0.2500
Bi ×4 at 0.0000 0.0000 0.0000
Volume 110.8 Å³ per formula unit, formation energy 26 kcal/mol